# Crystal structure (calculated, from a machine-learned potential, ±0.05 eV per atom)

### CsH5N2
Space group Pnma (No. 62), 32 atoms in the conventional cell
Cell: a = 7.073 Å, b = 5.302 Å, c = 9.794 Å
Cs ×4 at 0.7802 0.7500 0.9289; neighbours 11 N at 3.05–4.10 Å
H ×4 at 0.7108 0.7500 0.6317; neighbours 1 N at 1.02 Å
H ×4 at 0.8737 0.7500 0.5189; neighbours 1 N at 1.02 Å
H ×4 at 0.8614 0.7500 0.2418; neighbours 1 N at 1.02 Å
H ×8 at 0.0485 0.9071 0.2912; neighbours 1 N at 1.03 Å
N ×4 at 0.8552 0.7500 0.6226; neighbours 2 H at 1.02 Å, 5 Cs at 3.05–4.10 Å
N ×4 at 0.5050 0.7500 0.2623; neighbours 3 H at 1.02 Å, 6 Cs at 3.42–3.82 Å
Volume 91.8 Å³ per formula unit, formation energy -2.84 eV per formula unit